# Lowest-energy products of mixtures of solids, 0 K (computed)

5 BiF3 + 5 RbF -> 2 Rb2BiF5 + RbBi3F10   -105 ± 20 kJ/mol
2 SnS2 + Re -> ReS2 + 2 SnS   -84 ± 20 kJ/mol
NbI5 + SiI4: no products of lower energy found
CuBr2 + AsBr3: no products of lower energy found
IrF4 + 4 Rb -> Ir + 4 RbF   -1561 ± 17 kJ/mol
USe3 + 2 Dy -> 2 DySe + USe   -590 ± 20 kJ/mol
Yb2O3 + Cd: no products of lower energy found
BBr3 + Os: no products of lower energy found
3 TcS2 + 4 Pr -> 3 Tc + 2 Pr2S3   -1743 ± 40 kJ/mol
2 AuCl3 + 3 WCl4 -> 2 Au + 3 WCl6   -197 ± 40 kJ/mol


BiF3 + IrF3: no products of lower energy found
HgCl2 + TlCl → TlHgCl3   -0.16 ± 0.04 eV
PuO2 + ReO2: no products of lower energy found
MoO2 + Tc: no products of lower energy found


# Coordination of Bi by F alone, 155 crystal sites

neighbours: 2, 5, 6, 7, 8, other
share: 3%, 4%, 49%, 19%, 21%, 4%